Isostructural IrG3, G = Zn, Cd and Hg, I4/mmm (No. 139) (calculated, ±0.05 eV/atom)

| compound | a (Å) | c (Å) | formation energy (eV/atom) |
| --- | --- | --- | --- |
| IrZn3 | 3.684 | 8.074 | -0.251 |
| IrCd3 | 4.059 | 8.557 | 0.028 |
| IrHg3 | 4.059 | 8.855 | 0.259 |


Isostructural AIr3, A = Mn, Tc and Re, P6_3/mmc (No. 194) (±5 kJ/mol per atom)

compound: MnIr3, TcIr3, ReIr3
a (Å): 5.395, 5.447, 5.458
c (Å): 4.317, 4.355, 4.370
A–Ir distance (Å): 2.65, 2.68, 2.69
formation energy (kJ/mol): -62, -66, -53


Relaxed crystal structures

### Re3Ir
Space group Pm-3m (No. 221), 4 atoms in the conventional cell
Cell: a = 3.863 Å
Re ×3 at 0.0000 0.5000 0.5000; neighbours 8 Re at 2.73 Å, 4 Ir at 2.73 Å
Ir ×1 at 0.0000 0.0000 0.0000; neighbours 12 Re at 2.73 Å
Volume 57.7 Å³ per formula unit, formation energy -33 kJ/mol

---

### Zr2ReIr
Space group Fm-3m (No. 225), 16 atoms in the conventional cell
Cell: a = 6.540 Å
Zr ×8 at 0.2500 0.7500 0.2500; neighbours 4 Ir at 2.83 Å, 4 Re at 2.83 Å, 6 Zr at 3.27 Å
Re ×4 at 0.5000 0.5000 0.0000; neighbours 8 Zr at 2.83 Å, 6 Ir at 3.27 Å
Ir ×4 at 0.5000 0.5000 0.5000; neighbours 8 Zr at 2.83 Å, 6 Re at 3.27 Å
Volume 69.9 Å³ per formula unit, formation energy -236 kJ/mol

---

### IrRh3
Space group Pm-3m (No. 221), 4 atoms in the conventional cell
Cell: a = 3.796 Å
Ir ×1 at 0.0000 0.0000 0.0000; neighbours 12 Rh at 2.68 Å
Rh ×3 at 0.0000 0.5000 0.5000; neighbours 8 Rh at 2.68 Å, 4 Ir at 2.68 Å
Volume 54.7 Å³ per formula unit, formation energy -6 kJ/mol

---

### IrRh3
Space group I4/mmm (No. 139), 8 atoms in the conventional cell
Cell: a = 3.794 Å, c = 7.593 Å
Ir ×2 at 0.5000 0.5000 0.5000; neighbours 12 Rh at 2.68 Å
Rh ×4 at 0.0000 0.5000 0.2500; neighbours 8 Rh at 2.68 Å, 4 Ir at 2.68 Å
Rh ×2 at 0.0000 0.0000 0.5000; neighbours 4 Ir at 2.68 Å, 8 Rh at 2.68 Å
Volume 54.7 Å³ per formula unit, formation energy -8 kJ/mol

---

### Ir3Rh
Space group Pm-3m (No. 221), 4 atoms in the conventional cell
Cell: a = 3.815 Å
Ir ×3 at 0.5000 0.0000 0.5000; neighbours 8 Ir at 2.70 Å, 4 Rh at 2.70 Å
Rh ×1 at 0.0000 0.0000 0.0000; neighbours 12 Ir at 2.70 Å
Volume 55.5 Å³ per formula unit, formation energy -6 kJ/mol

---

### IrRh
Space group R-3m (No. 166), 6 atoms in the conventional cell
Cell: a = 2.691 Å, c = 13.187 Å
Ir ×3 at 0.0000 0.0000 0.0000; neighbours 6 Ir at 2.69 Å, 6 Rh at 2.69 Å
Rh ×3 at 0.3333 0.6667 0.1667; neighbours 6 Rh at 2.69 Å, 6 Ir at 2.69 Å
Volume 27.6 Å³ per formula unit, formation energy -5 kJ/mol

---

### Sc2IrRh
Space group Fm-3m (No. 225), 16 atoms in the conventional cell
Cell: a = 6.398 Å
Sc ×8 at 0.2500 0.7500 0.7500; neighbours 4 Rh at 2.77 Å, 4 Ir at 2.77 Å, 6 Sc at 3.20 Å
Ir ×4 at 0.0000 0.5000 0.0000; neighbours 8 Sc at 2.77 Å, 6 Rh at 3.20 Å
Rh ×4 at 0.5000 0.5000 0.0000; neighbours 8 Sc at 2.77 Å, 6 Ir at 3.20 Å
Volume 65.5 Å³ per formula unit, formation energy -404 kJ/mol

---

### Ti2IrRh
Space group I4/mmm (No. 139), 8 atoms in the conventional cell
Cell: a = 4.150 Å, c = 6.827 Å
Ti ×4 at 0.5000 0.0000 0.7500; neighbours 4 Rh at 2.69 Å, 4 Ir at 2.69 Å, 6 Ti at 2.93–3.41 Å
Ir ×2 at 0.0000 0.0000 0.5000; neighbours 8 Ti at 2.69 Å, 6 Rh at 2.93–3.41 Å
Rh ×2 at 0.5000 0.5000 0.5000; neighbours 8 Ti at 2.69 Å, 6 Ir at 2.93–3.41 Å
Volume 58.8 Å³ per formula unit, formation energy -304 kJ/mol


Relaxed crystal structures (±1.5 kcal/mol per atom)

TmIr2
Space group Fd-3m (No. 227), 24 atoms in the conventional cell, origin choice 2
Cell: a = 7.464 Å
Tm ×8 at 0.1250 0.6250 0.1250
Ir ×16 at 0.2500 0.0000 0.2500
Volume 52.0 Å³ per formula unit, formation energy -55 kcal/mol
Same arrangement of atoms: SrPd2, NpNi2, NdRh2, CaMg2

---

Tm2IrZn
Space group Fm-3m (No. 225), 16 atoms in the conventional cell
Cell: a = 6.814 Å
Tm ×8 at 0.2500 0.7500 0.2500
Zn ×4 at 0.5000 0.5000 0.5000
Ir ×4 at 0.5000 0.0000 0.5000
Volume 79.1 Å³ per formula unit, formation energy -60 kcal/mol
Same arrangement of atoms: Er2AgHg, La2ZnHg, Eu2AgHg, Ce2CdPb

---

UIr3
Space group Pm-3m (No. 221), 4 atoms in the conventional cell
Cell: a = 4.012 Å
U ×1 at 0.5000 0.5000 0.5000
Ir ×3 at 0.5000 0.0000 0.0000
Volume 64.6 Å³ per formula unit, formation energy -61 kcal/mol
Same arrangement of atoms: LuNi3, ThRh3, PaIr3, GdPb3

---

UIr2
Space group Fd-3m (No. 227), 24 atoms in the conventional cell, origin choice 2
Cell: a = 7.482 Å
U ×8 at 0.1250 0.6250 0.6250
Ir ×16 at 0.2500 0.0000 0.7500
Volume 52.4 Å³ per formula unit, formation energy -44 kcal/mol
Same arrangement of atoms: CeFe2, CaAl2, ErCo2, ZrFe2


Isostructural AIr2, A = Ce, Pr, Nd, Dy, Ho, Er and Yb, Fd-3m (No. 227) (±0.05 eV/atom)

- CeIr2: a 7.566 Å, energy of formation -0.775 eV/atom
- PrIr2: a 7.604 Å, energy of formation -0.722 eV/atom
- NdIr2: a 7.588 Å, energy of formation -0.733 eV/atom
- DyIr2: a 7.500 Å, energy of formation -0.801 eV/atom
- HoIr2: a 7.486 Å, energy of formation -0.807 eV/atom
- ErIr2: a 7.475 Å, energy of formation -0.809 eV/atom
- YbIr2: a 7.458 Å, energy of formation -0.573 eV/atom


Relaxed crystal structures

Zn2TiIrO6
Space group P2_1/c (No. 14), 20 atoms in the conventional cell
Cell: a = 5.134 Å, b = 5.177 Å, c = 9.094 Å, β = 124.06 °
Ti ×2 at 0.5000 0.5000 0.5000
Zn ×4 at 0.7594 0.9674 0.7513
Ir ×2 at 0.0000 0.5000 0.0000
O ×4 at 0.1360 0.4192 0.2521
O ×4 at 0.3951 0.1823 0.5663
O ×4 at 0.7662 0.1739 0.9415
Volume 100.1 Å³ per formula unit, formation energy −1.861 eV/atom

---

Zn2IrVO6
Space group P2_1/c (No. 14), 20 atoms in the conventional cell
Cell: a = 5.096 Å, b = 5.120 Å, c = 9.009 Å, β = 123.76 °
V ×2 at 0.0000 0.5000 0.0000
Zn ×4 at 0.7406 0.9651 0.7485
Ir ×2 at 0.5000 0.5000 0.5000
O ×4 at 0.3627 0.4215 0.2450
O ×4 at 0.0991 0.1870 0.9336
O ×4 at 0.7427 0.1695 0.5576
Volume 97.7 Å³ per formula unit, formation energy −1.649 eV/atom

---

OsIr3
Space group Pm-3m (No. 221), 4 atoms in the conventional cell
Cell: a = 3.824 Å
Ir ×3 at 0.5000 0.0000 0.0000
Os ×1 at 0.5000 0.5000 0.5000
Volume 55.9 Å³ per formula unit, formation energy 0.034 eV/atom

---

RuOsIr
Space group P3m1 (No. 156), 3 atoms in the conventional cell
Cell: a = 2.692 Å, c = 6.608 Å
Ir ×1 at 0.0000 0.0000 1.0000
Os ×1 at 0.6667 0.3333 0.3380
Ru ×1 at 0.3333 0.6667 0.6621
Volume 41.5 Å³ per formula unit, formation energy 0.044 eV/atom


Isostructural MIr3, M = La, Ce, Nd and Gd, R-3m (No. 166) (±0.05 eV per atom)

| compound | a (Å) | c (Å) | volume per formula unit (Å³) | formation energy from the elements (eV per formula unit) |
| --- | --- | --- | --- | --- |
| LaIr3 | 5.365 | 26.347 | 73.0 | -1.84 |
| CeIr3 | 5.286 | 26.159 | 70.3 | -2.35 |
| NdIr3 | 5.309 | 26.192 | 71.0 | -2.09 |
| GdIr3 | 5.277 | 26.081 | 69.9 | -2.10 |


Isostructural JIr2, J = La, Eu, Tb, Tm and Lu, Fd-3m (No. 227) (±1.2 kcal/mol per atom)

compound  a (Å)  volume per formula unit (Å³)  J–Ir distance (Å)  formation energy from the elements (kcal/mol)
LaIr2     7.668  56.4                          3.18               -45
EuIr2     7.558  54.0                          3.13               -30
TbIr2     7.516  53.1                          3.12               -54
TmIr2     7.464  52.0                          3.09               -55
LuIr2     7.436  51.4                          3.08               -55


Ir polymorphs (±0.6 kJ/mol)

a) P6_3/mmc, 14.1 Å³ per formula unit, energy above the lowest 6.6 kJ/mol; a = 2.713 Å, c = 4.413 Å
   Ir (0.667, 0.333, 0.750): 12 Ir at 2.71 Å
b) Fm-3m, 14.0 Å³ per formula unit, energy above the lowest 0.0 kJ/mol; a = 3.826 Å
   Ir (0.000, 0.000, 0.000): 12 Ir at 2.71 Å


Relaxed crystal structures (±1.5 kcal/mol per atom)

ThIr2
Space group Fd-3m (No. 227), 24 atoms in the conventional cell, origin choice 2
Cell: a = 7.637 Å
Th ×8 at 0.6250 0.6250 0.6250; neighbours 12 Ir at 3.17 Å, 4 Th at 3.31 Å
Ir ×16 at 0.5000 0.5000 0.0000; neighbours 6 Ir at 2.70 Å, 6 Th at 3.17 Å
Volume 55.7 Å³ per formula unit, formation energy −55 kcal/mol
Same arrangement of atoms: HfFe2, SmFe2, LaRh2, TiCr2

Th7Ir3
Space group P6_3mc (No. 186), 20 atoms in the conventional cell
Cell: a = 10.026 Å, c = 6.266 Å
Th ×6 at 0.4581 0.5419 0.2928; neighbours 4 Ir at 2.88–3.54 Å, 11 Th at 3.46–3.87 Å
Th ×6 at 0.2539 0.1269 0.4966; neighbours 4 Ir at 2.91–3.67 Å, 11 Th at 3.64–3.83 Å
Th ×2 at 0.6667 0.3333 0.3048; neighbours 3 Ir at 2.96 Å, 12 Th at 3.62–3.87 Å
Ir ×6 at 0.8117 0.6234 0.0563; neighbours 9 Th at 2.88–3.67 Å
Volume 272.7 Å³ per formula unit, formation energy −138 kcal/mol
Same arrangement of atoms: Th7Fe3, Nd7Pt3, La7Ir3, Y7Rh3

ThIr
Space group Cmcm (No. 63), 8 atoms in the conventional cell
Cell: a = 3.888 Å, b = 11.181 Å, c = 4.225 Å
Th ×4 at 0.5000 0.8624 0.2500; neighbours 7 Ir at 2.91–3.24 Å, 10 Th at 3.73–4.22 Å
Ir ×4 at 0.5000 0.5947 0.2500; neighbours 7 Th at 2.91–3.24 Å, 2 Ir at 2.99 Å
Volume 45.9 Å³ per formula unit, formation energy −42 kcal/mol

Ti2WIr
Space group Fm-3m (No. 225), 16 atoms in the conventional cell
Cell: a = 6.222 Å
Ti ×8 at 0.2500 0.7500 0.2500; neighbours 4 W at 2.69 Å, 4 Ir at 2.69 Å, 6 Ti at 3.11 Å
Ir ×4 at 0.5000 0.5000 0.5000; neighbours 8 Ti at 2.69 Å, 6 W at 3.11 Å
W ×4 at 0.5000 0.5000 0.0000; neighbours 8 Ti at 2.69 Å, 6 Ir at 3.11 Å
Volume 60.2 Å³ per formula unit, formation energy −42 kcal/mol
Same arrangement of atoms: TaFeRu2, Ti2NiIn, VRu2Al, V2CrRu